Crystal structure (computed, from a machine-learned potential, ±0.7 kcal/mol per atom)

V10O9
Space group P-1 (No. 2), 19 atoms in the conventional cell
Cell: a = 5.139 Å, b = 5.879 Å, c = 6.618 Å, α = 102.25 °, β = 97.25 °, γ = 106.71 °
V ×2 at 0.8916 0.5628 0.7977; neighbours 6 O at 2.09–2.14 Å, 2 V at 2.80–2.87 Å
V ×2 at 0.7317 0.1333 0.4081; neighbours 5 O at 2.10–2.19 Å, 4 V at 2.63–2.67 Å
V ×2 at 0.9020 0.0323 0.7662; neighbours 5 O at 2.08–2.26 Å, 5 V at 2.60–2.80 Å
V ×2 at 0.7312 0.6870 0.4153; neighbours 5 O at 2.08–2.24 Å, 5 V at 2.60–2.87 Å
V ×2 at 0.4966 0.7440 0.9969; neighbours 6 O at 2.10–2.14 Å
O ×2 at 0.8146 0.6080 0.1092; neighbours 6 V at 2.11–2.14 Å
O ×2 at 0.6007 0.1995 0.6968; neighbours 6 V at 2.10–2.13 Å
O ×2 at 0.7998 0.0926 0.0922; neighbours 6 V at 2.08–2.26 Å
O ×2 at 0.5732 0.6957 0.6894; neighbours 6 V at 2.08–2.24 Å
O ×1 at 0.0000 0.5000 0.5000; neighbours 6 V at 2.09–2.11 Å
Volume 183.4 Å³ per formula unit, formation energy -844 kcal/mol

---

### Bi2Se2O
Space group P4/nmm (No. 129), 10 atoms in the conventional cell
Cell: a = 4.029 Å, c = 14.448 Å
Bi ×2; neighbours 6 Se at 2.63–3.42 Å
Bi ×2; neighbours 4 O at 2.35 Å, 4 Se at 3.18 Å
Se ×2; neighbours 5 Bi at 2.89–3.42 Å
Se ×2; neighbours 5 Bi at 2.63–3.18 Å
O ×2; neighbours 4 Bi at 2.35 Å
Volume 117.3 Å³ per formula unit, formation energy -68 kcal/mol